## Crystal structures (computed, from a machine-learned potential, ±1.2 kcal/mol per atom)

Ca3Sb2N4
Space group P-1 (No. 2), 18 atoms in the conventional cell
Cell: a = 5.157 Å, b = 6.869 Å, c = 9.183 Å, α = 85.13 °, β = 75.08 °, γ = 84.69 °
Ca ×2 at 0.0820 0.9726 0.8136; neighbours 5 N at 2.37–2.59 Å
Ca ×2 at 0.5275 0.7591 0.0127; neighbours 5 N at 2.40–2.63 Å
Ca ×2 at 0.6874 0.7088 0.6180; neighbours 3 N at 2.31–2.42 Å
Sb ×2 at 0.6707 0.2008 0.6272; neighbours 3 N at 2.04–2.08 Å
Sb ×2 at 0.9354 0.5550 0.2074; neighbours 3 N at 2.01–2.11 Å
N ×2 at 0.5938 0.9730 0.7875; neighbours 1 Sb at 2.05 Å, 5 Ca at 2.40–2.63 Å
N ×2 at 0.0298 0.7510 0.0294; neighbours 1 Sb at 2.01 Å, 4 Ca at 2.37–2.63 Å
N ×2 at 0.0539 0.2528 0.6272; neighbours 2 Sb at 2.04–2.11 Å, 2 Ca at 2.31–2.48 Å
N ×2 at 0.5215 0.5657 0.2470; neighbours 2 Sb at 2.07 Å, 2 Ca at 2.35–2.43 Å
Volume 156.2 Å³ per formula unit, formation energy -118 kcal/mol

Ag2Cr3NbS8
Space group P1 (No. 1), 14 atoms in the conventional cell
Cell: a = 7.141 Å, b = 7.185 Å, c = 7.196 Å, α = 60.49 °, β = 60.75 °, γ = 60.85 °
Nb ×1 at 0.5340 0.4797 0.4835; neighbours 6 S at 2.35–2.62 Å
Cr ×1 at 0.4897 0.0044 0.5080; neighbours 6 S at 2.38–2.47 Å
Cr ×1 at 0.4893 0.5088 0.0032; neighbours 6 S at 2.39–2.47 Å
Cr ×1 at 0.9916 0.5033 0.5018; neighbours 6 S at 2.39–2.45 Å
Ag ×1 at 0.1462 0.1198 0.1205; neighbours 4 S at 2.41–2.49 Å
Ag ×1 at 0.8795 0.8671 0.8699; neighbours 4 S at 2.42–2.47 Å
S ×1 at 0.2555 0.7102 0.2692; neighbours 2 Cr at 2.40 Å, 1 Ag at 2.43 Å, 1 Nb at 2.52 Å
S ×1 at 0.7290 0.7532 0.2852; neighbours 1 Nb at 2.41 Å, 2 Cr at 2.43–2.45 Å, 1 Ag at 2.46 Å
S ×1 at 0.2900 0.7373 0.7367; neighbours 2 Cr at 2.38 Å, 1 Ag at 2.42 Å, 1 Nb at 2.62 Å
S ×1 at 0.7292 0.7366 0.7351; neighbours 3 Cr at 2.39 Å, 1 Ag at 2.42 Å
S ×1 at 0.7242 0.2552 0.2525; neighbours 1 Nb at 2.35 Å, 2 Cr at 2.47 Å, 1 Ag at 2.49 Å
S ×1 at 0.2586 0.2705 0.2706; neighbours 3 Cr at 2.39 Å, 1 Ag at 2.41 Å
S ×1 at 0.7297 0.2837 0.7532; neighbours 1 Nb at 2.40 Å, 2 Cr at 2.44 Å, 1 Ag at 2.47 Å
S ×1 at 0.2535 0.2702 0.7106; neighbours 2 Cr at 2.40 Å, 1 Ag at 2.43 Å, 1 Nb at 2.50 Å
Volume 265.1 Å³ per formula unit, formation energy -246 kcal/mol

CrN2
Space group P1 (No. 1), 96 atoms in the conventional cell
Cell: a = 7.362 Å, b = 13.714 Å, c = 14.914 Å, α = 72.36 °, β = 87.52 °, γ = 89.97 °
Cr: neighbours 4 to 6 N at 1.58–2.50 Å, 0 to 3 Cr at 2.43–2.60 Å
N: neighbours 0 to 2 N at 1.10–1.41 Å, 0 to 4 Cr at 1.58–2.50 Å
Volume 44.8 Å³ per formula unit, formation energy 20 kcal/mol


## Crystal structures (±6 kJ/mol per atom)

YbErHg2
Space group Fm-3m (No. 225), 16 atoms in the conventional cell
Cell: a = 7.319 Å
Yb ×4 at 0.5000 0.0000 0.0000; neighbours 8 Hg at 3.17 Å, 6 Er at 3.66 Å
Er ×4 at 0.0000 0.5000 0.5000; neighbours 8 Hg at 3.17 Å, 6 Yb at 3.66 Å
Hg ×8 at 0.7500 0.7500 0.7500; neighbours 4 Yb at 3.17 Å, 4 Er at 3.17 Å
Volume 98.0 Å³ per formula unit, formation energy -248 kJ/mol
Same arrangement of atoms: ScCuZn2, CaPrCd2, NaTbTl2, LiLuHg2

SrMg6SiO8
Space group Pm (No. 6), 16 atoms in the conventional cell
Cell: a = 4.584 Å, b = 8.353 Å, c = 4.609 Å, β = 91.58 °
Sr ×1 at 0.9905 0.5000 0.9873; neighbours 6 O at 2.28–2.33 Å
Mg ×1 at 0.5771 0.0000 0.5781; neighbours 4 O at 2.05–2.11 Å
Mg ×1 at 0.4906 0.5000 0.4865; neighbours 6 O at 2.12–2.49 Å
Mg ×2 at 0.0213 0.2374 0.4883; neighbours 6 O at 2.07–2.46 Å
Mg ×2 at 0.4911 0.2372 0.0222; neighbours 6 O at 2.07–2.42 Å
Si ×1 at 0.0037 0.0000 0.0039; neighbours 4 O at 1.71–1.89 Å
O ×2 at 0.0195 0.2263 0.0220; neighbours 1 Si at 1.89 Å, 4 Mg at 2.15–2.46 Å, 1 Sr at 2.30 Å
O ×2 at 0.5069 0.2465 0.5080; neighbours 6 Mg at 2.11–2.37 Å
O ×1 at 0.9680 0.0000 0.3722; neighbours 1 Si at 1.71 Å, 3 Mg at 2.05–2.07 Å
O ×1 at 0.0232 0.5000 0.4933; neighbours 4 Mg at 2.14–2.44 Å, 2 Sr at 2.29–2.33 Å
O ×1 at 0.3738 0.0000 0.9698; neighbours 1 Si at 1.71 Å, 3 Mg at 2.05 Å
O ×1 at 0.4955 0.5000 0.0277; neighbours 4 Mg at 2.12–2.49 Å, 2 Sr at 2.28–2.32 Å
Volume 176.4 Å³ per formula unit, formation energy -4106 kJ/mol

Zr2N2O
Space group Pnma (No. 62), 20 atoms in the conventional cell
Cell: a = 8.509 Å, b = 3.113 Å, c = 8.411 Å
Zr ×4 at 0.6817 0.7500 0.0025; neighbours 5 N at 2.24–2.32 Å, 3 O at 2.25–2.74 Å
Zr ×4 at 0.9957 0.2500 0.1786; neighbours 5 N at 2.17–2.25 Å, 2 O at 2.24–2.30 Å
N ×4 at 0.1241 0.7500 0.0550; neighbours 5 Zr at 2.17–2.32 Å
N ×4 at 0.4519 0.7500 0.1332; neighbours 5 Zr at 2.24 Å
O ×4 at 0.7253 0.2500 0.1908; neighbours 5 Zr at 2.24–2.74 Å
Volume 55.7 Å³ per formula unit, formation energy -1082 kJ/mol

Sm4Ge7
Space group C222_1 (No. 20), 44 atoms in the conventional cell
Cell: a = 5.891 Å, b = 13.782 Å, c = 11.757 Å
Sm ×8 at 0.7383 0.2445 0.8814; neighbours 11 Ge at 3.00–3.68 Å, 8 Sm at 3.93–4.37 Å
Sm ×4 at 0.0000 0.0043 0.7500; neighbours 10 Ge at 3.02–3.28 Å, 8 Sm at 3.97–4.20 Å
Sm ×4 at 0.9920 0.5000 0.0000; neighbours 10 Ge at 3.00–3.22 Å, 8 Sm at 3.93–4.20 Å
Ge ×8 at 0.0130 0.0884 0.4894; neighbours 3 Ge at 2.45–2.71 Å, 6 Sm at 3.01–3.28 Å
Ge ×8 at 0.7440 0.1725 0.6293; neighbours 3 Ge at 2.56 Å, 6 Sm at 3.01–3.21 Å
Ge ×8 at 0.8265 0.3522 0.6637; neighbours 2 Ge at 2.56–2.71 Å, 6 Sm at 3.00–3.68 Å
Ge ×4 at 0.5000 0.0587 0.7500; neighbours 2 Ge at 2.56 Å, 6 Sm at 3.04–3.30 Å
Volume 238.6 Å³ per formula unit, formation energy -857 kJ/mol

KCuEr2Se4
Space group Cmcm (No. 63), 32 atoms in the conventional cell
Cell: a = 4.074 Å, b = 13.784 Å, c = 14.140 Å
K ×4 at 0.0000 0.3858 0.2500; neighbours 8 Se at 3.17–3.87 Å
Er ×8 at 0.0000 0.1337 0.4345; neighbours 6 Se at 2.79–2.90 Å
Cu ×4 at 0.5000 0.1595 0.2500; neighbours 4 Se at 2.44 Å
Se ×4 at 0.5000 0.4380 0.7500; neighbours 2 Cu at 2.44 Å, 2 Er at 2.79 Å, 2 K at 3.17 Å
Se ×8 at 0.0000 0.2347 0.8896; neighbours 1 Cu at 2.45 Å, 3 Er at 2.80–2.85 Å, 2 K at 3.29 Å
Se ×4 at 0.5000 0.0000 0.0000; neighbours 4 Er at 2.90 Å, 2 K at 3.87 Å
Volume 198.5 Å³ per formula unit, formation energy -1369 kJ/mol

PuB4
Space group P4/mbm (No. 127), 20 atoms in the conventional cell
Cell: a = 7.097 Å, c = 4.010 Å
Pu ×4 at 0.3141 0.8141 0.0000; neighbours 18 B at 2.71–3.03 Å, 7 Pu at 3.66–4.01 Å
B ×8 at 0.1770 0.0385 0.5000; neighbours 5 B at 1.71–1.82 Å, 4 Pu at 2.74–2.80 Å
B ×4 at 0.5000 0.5000 0.7982; neighbours 5 B at 1.62–1.76 Å, 4 Pu at 2.71 Å
B ×4 at 0.9128 0.4128 0.5000; neighbours 3 B at 1.71–1.75 Å, 6 Pu at 2.88–3.03 Å
Volume 50.5 Å³ per formula unit, formation energy -284 kJ/mol
Same arrangement of atoms: NdB4, LuB4, YB4, TmB4

YbThRh2
Space group Fm-3m (No. 225), 16 atoms in the conventional cell
Cell: a = 6.902 Å
Yb ×4 at 0.5000 0.5000 0.0000; neighbours 8 Rh at 2.99 Å, 6 Th at 3.45 Å
Th ×4 at 0.5000 0.0000 0.0000; neighbours 8 Rh at 2.99 Å, 6 Yb at 3.45 Å, 12 Th at 4.88 Å
Rh ×8 at 0.7500 0.7500 0.2500; neighbours 4 Th at 2.99 Å, 4 Yb at 2.99 Å, 6 Rh at 3.45 Å
Volume 82.2 Å³ per formula unit, formation energy -264 kJ/mol
Same arrangement of atoms: MgHfNi2, ErRh2Tl, PmCu2Ga, SmHoRh2

Tb2Ni3B6
Space group Cmmm (No. 65), 22 atoms in the conventional cell
Cell: a = 7.701 Å, b = 8.684 Å, c = 3.470 Å
Tb ×4 at 0.5000 0.2232 0.0000; neighbours 12 B at 2.74 Å, 6 Ni at 2.87–2.96 Å, 6 Tb at 3.47–4.81 Å
Ni ×2 at 0.5000 0.5000 0.5000; neighbours 4 B at 2.24 Å, 4 Ni at 2.45 Å, 4 Tb at 2.96 Å
Ni ×4 at 0.2246 0.0000 0.0000; neighbours 6 B at 2.13–2.17 Å, 2 Ni at 2.45 Å, 4 Tb at 2.87–2.96 Å
B ×8 at 0.2361 0.8498 0.5000; neighbours 2 B at 1.74 Å, 3 Ni at 2.17–2.24 Å, 4 Tb at 2.74 Å
B ×4 at 0.3859 0.0000 0.5000; neighbours 3 B at 1.74–1.76 Å, 2 Ni at 2.13 Å, 4 Tb at 2.75 Å
Volume 116.0 Å³ per formula unit, formation energy -612 kJ/mol